## Relaxed crystal structure (calculated, ±0.05 eV per atom)

### TmAu2Cd
Space group Fm-3m (No. 225), 16 atoms in the conventional cell
Cell: a = 6.798 Å
Tm ×4 at 0.0000 0.5000 0.0000
Cd ×4 at 0.0000 0.0000 0.0000
Au ×8 at 0.7500 0.7500 0.2500
Volume 78.5 Å³ per formula unit, formation energy -2.64 eV per formula unit